# Crystal structures (computed, ±3 kJ/mol per atom)

NaSm3Ti2Sb2O14
Space group C2/m (No. 12), 44 atoms in the conventional cell
Cell: a = 12.435 Å, b = 7.320 Å, c = 7.179 Å, β = 124.49 °
Na ×2 at 0.0000 0.0000 0.5000; neighbours 8 O at 2.26–2.64 Å
Sm ×2 at 0.5000 0.5000 0.0000; neighbours 8 O at 2.20–2.55 Å
Sm ×4 at 0.7500 0.7500 0.5000; neighbours 8 O at 2.21–2.59 Å
Ti ×2 at 0.0000 0.5000 0.0000; neighbours 6 O at 1.93–1.97 Å
Ti ×2 at 0.0000 0.5000 0.5000; neighbours 6 O at 1.95–1.97 Å
Sb ×4 at 0.2500 0.7500 0.0000; neighbours 6 O at 1.96–1.99 Å
O ×4 at 0.0713 0.5000 0.3186; neighbours 2 Ti at 1.93–1.95 Å, 2 Sm at 2.59 Å
O ×4 at 0.6740 0.5000 0.9282; neighbours 2 Sb at 1.99 Å, 1 Sm at 2.49 Å, 1 Na at 2.57 Å
O ×8 at 0.8764 0.2995 0.9244; neighbours 1 Sb at 1.97 Å, 1 Ti at 1.97 Å, 2 Sm at 2.54 Å
O ×8 at 0.8704 0.6917 0.3209; neighbours 1 Sb at 1.96 Å, 1 Ti at 1.97 Å, 1 Sm at 2.50 Å, 1 Na at 2.64 Å
O ×4 at 0.3704 0.5000 0.6281; neighbours 3 Sm at 2.20 Å, 1 Na at 2.26 Å
Volume 269.3 Å³ per formula unit, formation energy -6337 kJ/mol

---

NaNdHfTiO6
Space group F-43m (No. 216), 40 atoms in the conventional cell
Cell: a = 7.899 Å
Na ×4 at 0.7500 0.7500 0.2500; neighbours 12 O at 2.79 Å
Nd ×4 at 0.7500 0.7500 0.7500; neighbours 12 O at 2.79 Å
Hf ×4 at 0.5000 0.5000 0.5000; neighbours 6 O at 2.03 Å
Ti ×4 at 0.5000 0.0000 0.5000; neighbours 6 O at 1.92 Å
O ×24 at 0.2570 0.0000 0.5000; neighbours 1 Ti at 1.92 Å, 1 Hf at 2.03 Å, 2 Nd at 2.79 Å, 2 Na at 2.79 Å
Volume 123.2 Å³ per formula unit, formation energy -3193 kJ/mol
Same arrangement of atoms: PrEuNbVO6, NaSrEuWO6, BaSrNiBiO6, CaEuInSbO6

---

Sr4PbSnO8
Space group P4/mmm (No. 123), 14 atoms in the conventional cell
Cell: a = 4.111 Å, c = 12.588 Å
Sr ×2 at 0.0000 0.0000 0.1419; neighbours 9 O at 2.36–2.92 Å
Sr ×2 at 0.5000 0.5000 0.3513; neighbours 9 O at 2.39–2.92 Å
Sn ×1 at 0.5000 0.5000 0.0000; neighbours 6 O at 2.03–2.06 Å
Pb ×1 at 0.0000 0.0000 0.5000; neighbours 6 O at 2.06–2.14 Å
O ×2 at 0.5000 0.5000 0.1615; neighbours 1 Sn at 2.03 Å, 5 Sr at 2.39–2.92 Å
O ×2 at 0.0000 0.0000 0.3297; neighbours 1 Pb at 2.14 Å, 5 Sr at 2.36–2.92 Å
O ×2 at 0.5000 0.0000 0.0000; neighbours 2 Sn at 2.06 Å, 4 Sr at 2.72 Å
O ×2 at 0.5000 0.0000 0.5000; neighbours 2 Pb at 2.06 Å, 4 Sr at 2.78 Å
Volume 212.8 Å³ per formula unit, formation energy -3366 kJ/mol

# ZO, Z = La, Ce, Pr, Nd and Eu, space group Fm-3m (No. 225) (±0.03 eV/atom)

- LaO: a 5.114 Å, Z–O distance 2.56 Å, formation energy from the elements -3.046 eV/atom
- CeO: a 5.002 Å, Z–O distance 2.50 Å, formation energy from the elements -3.124 eV/atom
- PrO: a 4.993 Å, Z–O distance 2.50 Å, formation energy from the elements -3.087 eV/atom
- NdO: a 4.960 Å, Z–O distance 2.48 Å, formation energy from the elements -3.107 eV/atom
- EuO: a 5.090 Å, Z–O distance 2.54 Å, formation energy from the elements -3.090 eV/atom

# Crystal structures (±0.05 eV per atom)

### Na2GeS3O7
Space group P-1 (No. 2), 26 atoms in the conventional cell
Cell: a = 6.585 Å, b = 7.645 Å, c = 8.807 Å, α = 100.38 °, β = 105.98 °, γ = 100.35 °
Na ×2 at 0.3122 0.6520 0.3216
Na ×2 at 0.2340 0.5872 0.6850
Ge ×2 at 0.1037 0.1873 0.9739
S ×2 at 0.7637 0.7472 0.6707
S ×2 at 0.1875 0.1284 0.7197
S ×2 at 0.2520 0.9345 0.0360
O ×2 at 0.2396 0.3442 0.1713
O ×2 at 0.0285 0.2761 0.7003
O ×2 at 0.8526 0.6120 0.5805
O ×2 at 0.0652 0.3835 0.8694
O ×2 at 0.2783 0.8472 0.8736
O ×2 at 0.5276 0.7190 0.5889
O ×2 at 0.5860 0.7605 0.2367
Volume 203.4 Å³ per formula unit, formation energy −14.82 eV per formula unit

---

### Sr2H2B5O11
Space group C2 (No. 5), 40 atoms in the conventional cell
Cell: a = 10.073 Å, b = 8.036 Å, c = 6.322 Å, β = 127.72 °
Sr ×4 at 0.2975 0.4591 0.5858
B ×4 at 0.9259 0.1763 0.2436
B ×2 at 0.0000 0.3463 0.0000
B ×4 at 0.2362 0.4267 0.9956
H ×4 at 0.9638 0.6630 0.2489
O ×4 at 0.8555 0.4547 0.9160
O ×4 at 0.3587 0.5335 0.0489
O ×4 at 0.9458 0.2534 0.7619
O ×2 at 0.0000 0.0994 0.5000
O ×4 at 0.2073 0.2955 0.8338
O ×4 at 0.0695 0.6854 0.4215
Volume 202.4 Å³ per formula unit, formation energy −51.99 eV per formula unit

---

### EuWO3
Space group Pm-3m (No. 221), 5 atoms in the conventional cell
Cell: a = 3.967 Å
Eu ×1 at 0.0000 0.0000 0.0000
W ×1 at 0.5000 0.5000 0.5000
O ×3 at 0.5000 0.5000 0.0000
Volume 62.4 Å³ per formula unit, formation energy −12.88 eV per formula unit

# Crystal structures (±3 kJ/mol per atom)

### Os2C7O7
Space group C2/c (No. 15), 128 atoms in the conventional cell
Cell: a = 13.013 Å, b = 12.931 Å, c = 11.324 Å, β = 90.94 °
Os ×8 at 0.0178 0.6892 0.3707; neighbours 3 C at 1.88–1.93 Å, 3 Os at 2.76–2.90 Å
Os ×8 at 0.1063 0.8480 0.2226; neighbours 4 C at 1.93–1.97 Å, 3 Os at 2.81–2.90 Å
C ×8 at 0.9008 0.6089 0.4022; neighbours 1 O at 1.15 Å, 1 Os at 1.88 Å
C ×8 at 0.1036 0.5733 0.3483; neighbours 1 O at 1.15 Å, 1 Os at 1.89 Å
C ×8 at 0.0538 0.6999 0.5361; neighbours 1 O at 1.14 Å, 1 Os at 1.93 Å
C ×8 at 0.6270 0.4957 0.2292; neighbours 1 O at 1.14 Å, 1 Os at 1.93 Å
C ×8 at 0.7372 0.2999 0.1669; neighbours 1 O at 1.14 Å, 1 Os at 1.93 Å
C ×8 at 0.1572 0.8407 0.3868; neighbours 1 O at 1.15 Å, 1 Os at 1.97 Å
C ×8 at 0.0595 0.8683 0.0587; neighbours 1 O at 1.15 Å, 1 Os at 1.96 Å
O ×8 at 0.8286 0.5609 0.4201; neighbours 1 C at 1.15 Å
O ×8 at 0.1503 0.4994 0.3338; neighbours 1 C at 1.15 Å
O ×8 at 0.0757 0.7009 0.6342; neighbours 1 C at 1.14 Å
O ×8 at 0.6387 0.5828 0.2294; neighbours 1 C at 1.14 Å
O ×8 at 0.8123 0.2714 0.1277; neighbours 1 C at 1.14 Å
O ×8 at 0.7014 0.3575 0.4737; neighbours 1 C at 1.15 Å
O ×8 at 0.0452 0.9013 0.9655; neighbours 1 C at 1.15 Å
Volume 238.2 Å³ per formula unit, formation energy -1039 kJ/mol

---

### LiTbS2O8
Space group P-4n2 (No. 118), 24 atoms in the conventional cell
Cell: a = 7.481 Å, c = 5.916 Å
Li ×2 at 0.5000 0.0000 0.7500; neighbours 4 O at 1.86 Å
Tb ×2 at 0.5000 0.0000 0.2500; neighbours 8 O at 2.37–2.42 Å
S ×4 at 0.7224 0.7776 0.7500; neighbours 4 O at 1.46–1.49 Å
O ×8 at 0.6819 0.9107 0.9307; neighbours 1 S at 1.49 Å, 1 Li at 1.86 Å, 1 Tb at 2.42 Å
O ×8 at 0.7060 0.5958 0.8385; neighbours 1 S at 1.46 Å, 1 Tb at 2.37 Å
Volume 165.5 Å³ per formula unit, formation energy -2527 kJ/mol
Same arrangement of atoms: LiHoS2O8, LiGdS2O8, LiEuS2O8, LiErS2O8

---

### Na13Zr7Si5P7O48
Space group P1 (No. 1), 80 atoms in the conventional cell
Cell: a = 9.025 Å, b = 9.254 Å, c = 15.553 Å, α = 106.61 °, β = 90.15 °, γ = 118.81 °
Na: neighbours 4 to 7 O at 2.26–3.03 Å
Zr: neighbours 6 O at 1.94–2.21 Å
Si: neighbours 4 O at 1.57–1.66 Å
P: neighbours 4 O at 1.50–1.57 Å
O: neighbours 0 to 1 P at 1.50–1.57 Å, 0 to 1 Zr at 1.94–2.21 Å, 0 to 5 Na at 2.26–3.03 Å, 0 to 1 Si at 1.57–1.66 Å
Volume 1075.4 Å³ per formula unit, formation energy -22894 kJ/mol

---

### Li4V3P8O29
Space group P1 (No. 1), 88 atoms in the conventional cell
Cell: a = 9.523 Å, b = 9.546 Å, c = 14.082 Å, α = 88.61 °, β = 88.21 °, γ = 60.19 °
Li: neighbours 3 to 4 O at 1.82–2.45 Å
V: neighbours 6 O at 1.70–2.04 Å
P: neighbours 4 O at 1.45–1.67 Å
O: neighbours 1 to 2 P at 1.45–1.67 Å, 0 to 2 Li at 1.82–2.45 Å, 0 to 1 V at 1.70–2.04 Å
Volume 555.0 Å³ per formula unit, formation energy -10250 kJ/mol